# Relaxed crystal structures (computed, ±0.03 eV/atom)

### BaZnNi4O8
Space group P-31m (No. 162), 14 atoms in the conventional cell
Cell: a = 5.223 Å, c = 7.142 Å
Ba ×1 at 0.0000 0.0000 0.0000; neighbours 12 O at 2.84–3.02 Å
Zn ×1 at 0.0000 0.0000 0.5000; neighbours 6 O at 2.10 Å
Ni ×4 at 0.3333 0.6667 0.7453; neighbours 4 O at 1.82–1.84 Å
O ×6 at 0.3187 0.3187 0.6786; neighbours 2 Ni at 1.84 Å, 1 Zn at 2.10 Å, 1 Ba at 2.84 Å
O ×2 at 0.3333 0.6667 0.0000; neighbours 2 Ni at 1.82 Å, 3 Ba at 3.02 Å
Volume 168.7 Å³ per formula unit, formation energy -1.252 eV/atom

---

### CsReO4
Space group Pnma (No. 62), 24 atoms in the conventional cell
Cell: a = 5.614 Å, b = 5.956 Å, c = 14.103 Å
Cs ×4 at 0.4711 0.2500 0.6279; neighbours 13 O at 3.06–3.92 Å
Re ×4 at 0.4507 0.7500 0.8815; neighbours 4 O at 1.73 Å
O ×8 at 0.5117 0.5127 0.8151; neighbours 1 Re at 1.73 Å, 3 Cs at 3.08–3.51 Å
O ×4 at 0.8483 0.2500 0.0871; neighbours 1 Re at 1.74 Å, 3 Cs at 3.11–3.20 Å
O ×4 at 0.8754 0.2500 0.4828; neighbours 1 Re at 1.73 Å, 4 Cs at 3.06–3.92 Å
Volume 117.9 Å³ per formula unit, formation energy -1.947 eV/atom

---

### Mn12O17F7
Space group P1 (No. 1), 36 atoms in the conventional cell
Cell: a = 4.451 Å, b = 5.466 Å, c = 14.722 Å, α = 90.36 °, β = 91.90 °, γ = 90.83 °
Mn ×1 at 0.0200 0.8347 0.5903; neighbours 4 O at 1.85–2.07 Å, 2 F at 2.00–2.20 Å
Mn ×1 at 0.0118 0.1690 0.7544; neighbours 4 O at 1.86–2.04 Å, 2 F at 1.99–2.16 Å
Mn ×1 at 0.0099 0.8472 0.9183; neighbours 4 O at 1.87–2.07 Å, 2 F at 1.98–2.18 Å
Mn ×1 at 0.0352 0.8304 0.2574; neighbours 4 O at 1.87–2.08 Å, 2 F at 2.01–2.22 Å
Mn ×1 at 0.0182 0.1589 0.4248; neighbours 4 O at 1.86–2.07 Å, 2 F at 1.98–2.15 Å
Mn ×1 at 0.0489 0.1585 0.0860; neighbours 3 O at 1.81–1.98 Å, 3 F at 1.94–2.21 Å
Mn ×1 at 0.4968 0.6303 0.4129; neighbours 5 O at 1.82–1.93 Å, 1 F at 1.94 Å, 1 Mn at 2.80 Å
Mn ×1 at 0.4962 0.6466 0.0759; neighbours 4 O at 1.85–2.01 Å, 2 F at 1.95–2.21 Å
Mn ×1 at 0.4860 0.6329 0.7444; neighbours 5 O at 1.80–1.94 Å, 1 F at 1.95 Å
Mn ×1 at 0.4896 0.3753 0.9107; neighbours 5 O at 1.82–1.94 Å, 1 F at 1.96 Å
Mn ×1 at 0.4910 0.3703 0.5782; neighbours 5 O at 1.81–1.92 Å, 1 F at 1.96 Å
Mn ×1 at 0.4885 0.3614 0.2506; neighbours 4 O at 1.80–1.91 Å, 2 F at 1.97 Å, 1 Mn at 2.80 Å
O ×1 at 0.2239 0.8900 0.7003; neighbours 3 Mn at 1.85–1.98 Å
O ×1 at 0.2342 0.8853 0.3694; neighbours 3 Mn at 1.87–1.98 Å
O ×1 at 0.2208 0.9069 0.0280; neighbours 3 Mn at 1.81–2.01 Å
O ×1 at 0.2209 0.1189 0.8638; neighbours 3 Mn at 1.86–1.94 Å
O ×1 at 0.2282 0.1112 0.5341; neighbours 3 Mn at 1.86–1.96 Å
O ×1 at 0.2524 0.0975 0.2020; neighbours 3 Mn at 1.89–1.94 Å
O ×1 at 0.2682 0.6010 0.8493; neighbours 3 Mn at 1.82–2.07 Å
O ×1 at 0.2653 0.4058 0.6815; neighbours 3 Mn at 1.80–2.04 Å
O ×1 at 0.2716 0.5941 0.5159; neighbours 3 Mn at 1.81–2.07 Å
O ×1 at 0.2703 0.4007 0.3502; neighbours 3 Mn at 1.80–2.07 Å
O ×1 at 0.2818 0.5811 0.1841; neighbours 3 Mn at 1.80–2.08 Å
O ×1 at 0.2747 0.4039 0.0157; neighbours 3 Mn at 1.85–1.98 Å
O ×1 at 0.7281 0.6243 0.9701; neighbours 3 Mn at 1.90 Å
O ×1 at 0.7167 0.3858 0.8041; neighbours 3 Mn at 1.89–1.94 Å
O ×1 at 0.7196 0.6218 0.6393; neighbours 3 Mn at 1.89–1.92 Å
O ×1 at 0.7223 0.3791 0.4729; neighbours 3 Mn at 1.89–1.94 Å
O ×1 at 0.7269 0.6167 0.3072; neighbours 3 Mn at 1.89–1.95 Å
F ×1 at 0.7529 0.3556 0.1460; neighbours 3 Mn at 1.94–2.21 Å
F ×1 at 0.7442 0.8733 0.8082; neighbours 3 Mn at 1.95–2.16 Å
F ×1 at 0.7539 0.8647 0.4786; neighbours 3 Mn at 1.94–2.15 Å
F ×1 at 0.7494 0.1357 0.6428; neighbours 3 Mn at 1.96–2.20 Å
F ×1 at 0.7446 0.1396 0.9758; neighbours 3 Mn at 1.96–2.18 Å
F ×1 at 0.7763 0.8616 0.1441; neighbours 3 Mn at 1.95–2.21 Å
F ×1 at 0.7607 0.1299 0.3127; neighbours 3 Mn at 1.97–2.22 Å
Volume 357.9 Å³ per formula unit, formation energy -2.086 eV/atom

---

### Li2TiF6
Space group P4_2/mnm (No. 136), 18 atoms in the conventional cell
Cell: a = 4.598 Å, c = 8.835 Å
Li ×4 at 0.5000 0.5000 0.3388; neighbours 6 F at 1.99–2.06 Å
Ti ×2 at 0.5000 0.5000 0.0000; neighbours 6 F at 1.86 Å
F ×4 at 0.7128 0.2872 0.5000; neighbours 1 Ti at 1.87 Å, 2 Li at 1.99 Å
F ×8 at 0.1941 0.1941 0.6546; neighbours 1 Ti at 1.86 Å, 2 Li at 1.99–2.06 Å
Volume 93.4 Å³ per formula unit, formation energy -3.433 eV/atom

---

### AgCrS2
Space group R3m (No. 160), 12 atoms in the conventional cell
Cell: a = 3.310 Å, c = 21.506 Å
Cr ×3 at 0.3333 0.6667 0.5246; neighbours 6 S at 2.36–2.42 Å
Ag ×3 at 0.6667 0.3333 0.3482; neighbours 4 S at 2.41–2.69 Å
S ×3 at 0.6667 0.3333 0.4603; neighbours 3 Cr at 2.36 Å, 1 Ag at 2.41 Å
S ×3 at 0.6667 0.3333 0.5935; neighbours 3 Cr at 2.42 Å, 3 Ag at 2.69 Å
Volume 68.0 Å³ per formula unit, formation energy -0.452 eV/atom

---

### Y2Ti2O7
Space group P1 (No. 1), 44 atoms in the conventional cell
Cell: a = 7.184 Å, b = 7.268 Å, c = 10.331 Å, α = 88.98 °, β = 88.33 °, γ = 88.63 °
Y ×1 at 0.9856 0.0092 0.0218; neighbours 7 O at 2.22–2.55 Å
Y ×1 at 0.7223 0.2628 0.7441; neighbours 8 O at 2.24–2.63 Å
Y ×1 at 0.9948 0.9784 0.5305; neighbours 7 O at 2.19–2.42 Å
Y ×1 at 0.2532 0.2462 0.2334; neighbours 6 O at 2.15–2.42 Å
Y ×1 at 0.2523 0.7480 0.7751; neighbours 7 O at 2.16–3.20 Å
Y ×1 at 0.4936 0.9798 0.5256; neighbours 7 O at 2.21–2.37 Å
Y ×1 at 0.5222 0.4947 0.0136; neighbours 7 O at 2.29–2.40 Å
Y ×1 at 0.7781 0.7151 0.2724; neighbours 8 O at 2.18–2.64 Å
Ti ×1 at 0.5284 0.9630 0.0275; neighbours 6 O at 1.79–2.60 Å
Ti ×1 at 0.7084 0.7227 0.7366; neighbours 6 O at 1.86–2.16 Å
Ti ×1 at 0.7423 0.1951 0.2587; neighbours 5 O at 1.78–2.08 Å
Ti ×1 at 0.9916 0.5022 0.9847; neighbours 5 O at 1.80–2.14 Å
Ti ×1 at 0.9962 0.5274 0.5599; neighbours 5 O at 1.83–1.95 Å
Ti ×1 at 0.2722 0.7435 0.2876; neighbours 6 O at 1.77–2.37 Å
Ti ×1 at 0.2364 0.2719 0.7317; neighbours 6 O at 1.80–2.32 Å
Ti ×1 at 0.5163 0.4948 0.4815; neighbours 7 O at 1.85–2.75 Å
O ×1 at 0.2955 0.0547 0.0450; neighbours 1 Ti at 1.79 Å, 2 Y at 2.28–2.42 Å
O ×1 at 0.7560 0.0296 0.3959; neighbours 1 Ti at 1.85 Å, 3 Y at 2.26–2.64 Å
O ×1 at 0.7301 0.9580 0.1492; neighbours 2 Ti at 1.94–2.08 Å, 2 Y at 2.18–2.26 Å
O ×1 at 0.7260 0.9757 0.6692; neighbours 1 Ti at 1.96 Å, 3 Y at 2.24–2.37 Å
O ×1 at 0.7432 0.5217 0.6077; neighbours 3 Ti at 1.87–2.13 Å, 1 Y at 2.34 Å
O ×1 at 0.9676 0.2127 0.1844; neighbours 1 Ti at 1.78 Å, 2 Y at 2.15–2.26 Å
O ×1 at 0.0412 0.2761 0.8627; neighbours 2 Ti at 1.92–2.11 Å, 2 Y at 2.55–2.63 Å
O ×1 at 0.0405 0.7385 0.9301; neighbours 1 Ti at 1.84 Å, 2 Y at 2.18–2.22 Å
O ×1 at 0.9938 0.2665 0.5894; neighbours 2 Ti at 1.92–2.31 Å, 2 Y at 2.19–2.49 Å
O ×1 at 0.2161 0.5058 0.6524; neighbours 3 Ti at 1.87–2.75 Å, 1 Y at 2.21 Å
O ×1 at 0.2109 0.4543 0.0659; neighbours 1 Ti at 1.83 Å, 2 Y at 2.30 Å
O ×1 at 0.2559 0.9923 0.3773; neighbours 1 Ti at 2.05 Å, 3 Y at 2.33–2.42 Å
O ×1 at 0.2437 0.0169 0.6784; neighbours 1 Ti at 1.94 Å, 3 Y at 2.18–2.41 Å
O ×1 at 0.4209 0.3440 0.8316; neighbours 1 Ti at 1.80 Å, 3 Y at 2.34–3.20 Å
O ×1 at 0.4799 0.2752 0.5793; neighbours 2 Ti at 1.89–2.32 Å, 2 Y at 2.23–2.47 Å
O ×1 at 0.5139 0.7803 0.8943; neighbours 2 Ti at 1.94–2.16 Å, 2 Y at 2.30–2.40 Å
O ×1 at 0.5250 0.7339 0.4032; neighbours 2 Ti at 1.91–2.20 Å, 2 Y at 2.21–2.24 Å
O ×1 at 0.5379 0.2599 0.1638; neighbours 2 Ti at 1.84–2.60 Å, 2 Y at 2.15–2.29 Å
O ×1 at 0.4580 0.7339 0.1555; neighbours 2 Ti at 1.88–2.17 Å, 2 Y at 2.32–2.63 Å
O ×1 at 0.7619 0.5228 0.8568; neighbours 2 Ti at 1.93–2.14 Å, 2 Y at 2.27–2.34 Å
O ×1 at 0.7021 0.4141 0.3664; neighbours 2 Ti at 1.85–1.97 Å, 1 Y at 2.44 Å
O ×1 at 0.8064 0.5292 0.1047; neighbours 1 Ti at 1.80 Å, 2 Y at 2.22–2.29 Å
O ×1 at 0.0778 0.8011 0.1931; neighbours 1 Ti at 1.77 Å, 2 Y at 2.37–2.40 Å
O ×1 at 0.0074 0.6919 0.4244; neighbours 2 Ti at 1.83–2.37 Å, 2 Y at 2.31–2.37 Å
O ×1 at 0.9727 0.7386 0.6732; neighbours 2 Ti at 1.95–2.00 Å, 2 Y at 2.27–2.30 Å
O ×1 at 0.3025 0.4805 0.3664; neighbours 2 Ti at 1.98–2.07 Å, 1 Y at 2.25 Å
O ×1 at 0.4910 0.7150 0.6444; neighbours 2 Ti at 1.86–2.34 Å, 2 Y at 2.16–2.26 Å
O ×1 at 0.7001 0.0983 0.9291; neighbours 1 Ti at 1.86 Å, 2 Y at 2.24–2.36 Å
Volume 134.7 Å³ per formula unit, formation energy -3.550 eV/atom